# Polymorphs of Li2VCPO7 (computed, machine-learned potential, ±8 kJ/mol)

1) P2_1, 128.8 Å³ per formula unit, energy above the lowest 0.1 kJ/mol; a = 4.956 Å, b = 6.313 Å, c = 8.275 Å, β = 95.9 °
   Li: 4 to 5 O at 1.88–2.22 Å
   V: 6 O at 1.93–2.10 Å
   P: 4 O at 1.51–1.55 Å
   C: 3 O at 1.25–1.31 Å
   O: 0 to 1 C at 1.25–1.31 Å, 1 to 2 Li at 1.88–2.22 Å, 0 to 1 V at 1.93–2.10 Å, 0 to 1 P at 1.51–1.55 Å
2) P-1, 127.2 Å³ per formula unit, energy above the lowest 0.0 kJ/mol; a = 4.919 Å, b = 6.231 Å, c = 8.395 Å, α = 95.6 °, β = 92.9 °, γ = 95.3 °
   Li: 4 to 5 O at 1.91–2.25 Å
   V: 6 O at 1.95–2.06 Å
   P: 4 O at 1.53–1.55 Å
   C: 3 O at 1.25–1.33 Å
   O: 0 to 1 C at 1.25–1.33 Å, 0 to 1 V at 1.95–2.06 Å, 1 to 2 Li at 1.91–2.25 Å, 0 to 1 P at 1.53–1.55 Å

# Polymorphs of Li2VC2O6 (±1.7 kcal/mol)

a) P2_1/c, 110.8 Å³ per formula unit, relative energy 4.8 kcal/mol; a = 4.821 Å, b = 5.691 Å, c = 9.245 Å, β = 119.2 °
   Li: 4 O at 1.88–2.14 Å
   V: 6 O at 2.12–2.15 Å
   C: 3 O at 1.27–1.30 Å
   O: 1 C at 1.27–1.30 Å, 1 to 2 Li at 1.88–2.14 Å, 1 V at 2.12–2.15 Å
b) Cc, 115.0 Å³ per formula unit, relative energy 14.8 kcal/mol; a = 9.359 Å, b = 12.203 Å, c = 9.108 Å, β = 117.8 °
   Li: 3 to 4 O at 1.85–2.15 Å
   V: 6 O at 2.05–2.20 Å
   C: 3 O at 1.25–1.31 Å
   O: 1 C at 1.25–1.31 Å, 0 to 2 Li at 1.85–2.15 Å, 1 V at 2.05–2.20 Å
c) P2_1/c, 141.0 Å³ per formula unit, relative energy 14.3 kcal/mol; a = 5.125 Å, b = 7.408 Å, c = 7.952 Å, β = 110.9 °
   Li: 4 O at 1.92–2.13 Å
   V: 6 O at 2.07–2.19 Å
   C: 3 O at 1.27–1.30 Å
   O: 1 C at 1.27–1.30 Å, 1 to 2 Li at 1.92–2.13 Å, 1 V at 2.07–2.19 Å
d) Fdd2, 132.0 Å³ per formula unit, relative energy 14.7 kcal/mol; a = 14.835 Å, b = 14.891 Å, c = 9.561 Å
   Li: 4 O at 1.87–2.08 Å
   V: 6 O at 2.09–2.14 Å
   C: 3 O at 1.27–1.29 Å
   O: 1 C at 1.27–1.29 Å, 1 to 2 Li at 1.87–2.08 Å, 1 V at 2.09–2.14 Å
e) I2_12_12_1, 132.3 Å³ per formula unit, relative energy 16.7 kcal/mol; a = 9.680 Å, b = 10.363 Å, c = 10.555 Å
   Li: 4 O at 1.82–2.22 Å
   V: 6 O at 2.07–2.16 Å
   C: 3 O at 1.27–1.30 Å
   O: 1 C at 1.27–1.30 Å, 1 to 3 Li at 1.82–2.22 Å, 1 V at 2.07–2.16 Å
f) R-3, 101.9 Å³ per formula unit, relative energy 2.2 kcal/mol; a = 4.707 Å, c = 15.932 Å
   Li: 3 O at 1.94 Å
   V: 6 O at 2.13 Å
   C: 3 O at 1.29 Å
   O: 1 C at 1.29 Å, 1 Li at 1.94 Å, 1 V at 2.13 Å
g) P2_1, 115.7 Å³ per formula unit, relative energy 18.5 kcal/mol; a = 6.416 Å, b = 4.785 Å, c = 7.766 Å, β = 103.9 °
   Li: 3 to 4 O at 1.84–2.13 Å
   V: 6 O at 2.09–2.27 Å
   C: 3 O at 1.27–1.29 Å
   O: 1 C at 1.27–1.29 Å, 0 to 2 Li at 1.84–2.13 Å, 0 to 2 V at 2.09–2.27 Å
h) P-1, 104.1 Å³ per formula unit, relative energy 0.0 kcal/mol; a = 4.755 Å, b = 4.758 Å, c = 5.580 Å, α = 76.3 °, β = 71.9 °, γ = 60.8 °
   Li: 4 O at 1.89–2.06 Å
   V: 6 O at 2.12–2.17 Å
   C: 3 O at 1.27–1.30 Å
   O: 1 C at 1.27–1.30 Å, 1 to 2 Li at 1.89–2.06 Å, 1 V at 2.12–2.17 Å

# Polymorphs of Li2VSiCO7 (±8 kJ/mol)

a) P-1, 126.2 Å³ per formula unit, energy above the lowest 0.0 kJ/mol; a = 4.969 Å, b = 6.144 Å, c = 8.342 Å, α = 95.2 °, β = 94.2 °, γ = 93.1 °
   Li: 4 to 5 O at 1.91–2.41 Å
   V: 6 O at 1.83–2.08 Å
   Si: 4 O at 1.62–1.63 Å
   C: 3 O at 1.25–1.32 Å
   O: 0 to 1 C at 1.25–1.32 Å, 1 to 2 Li at 1.91–2.41 Å, 0 to 1 V at 1.83–2.08 Å, 0 to 1 Si at 1.62–1.63 Å
b) P2_1, 128.7 Å³ per formula unit, energy above the lowest 7.8 kJ/mol; a = 5.046 Å, b = 6.318 Å, c = 8.117 Å, β = 95.9 °
   Li: 4 to 5 O at 1.91–2.20 Å
   V: 6 O at 1.76–2.05 Å
   Si: 4 O at 1.61–1.64 Å
   C: 3 O at 1.25–1.31 Å
   O: 0 to 1 C at 1.25–1.31 Å, 1 to 2 Li at 1.91–2.20 Å, 0 to 1 V at 1.76–2.05 Å, 0 to 1 Si at 1.61–1.64 Å